# Crystal structure (computed, from a machine-learned potential, ±0.7 kcal/mol per atom)

Mo3O8
Space group Cm (No. 8), 22 atoms in the conventional cell
Cell: a = 9.655 Å, b = 5.712 Å, c = 5.635 Å, β = 118.96 °
Mo ×2 at 0.0283 0.0000 0.4594; neighbours 6 O at 1.73–2.18 Å
Mo ×4 at 0.7158 0.2276 0.9884; neighbours 6 O at 1.74–2.32 Å, 1 Mo at 2.60 Å
O ×2 at 0.2773 0.5000 0.8087; neighbours 2 Mo at 1.91 Å
O ×4 at 0.0164 0.2342 0.7555; neighbours 2 Mo at 1.74–2.18 Å
O ×4 at 0.4888 0.2600 0.2489; neighbours 2 Mo at 1.73–2.32 Å
O ×2 at 0.2371 0.0000 0.2115; neighbours 2 Mo at 1.95 Å
O ×2 at 0.2386 0.0000 0.7458; neighbours 3 Mo at 1.88–2.15 Å
O ×2 at 0.2767 0.5000 0.2889; neighbours 3 Mo at 1.98–2.14 Å
Volume 135.9 Å³ per formula unit, formation energy -437 kcal/mol